# Crystal structure (computed, machine-learned potential, ±0.03 eV per atom)

NaZrSnNbO6
Space group F-43m (No. 216), 40 atoms in the conventional cell
Cell: a = 8.072 Å
Na ×4 at 0.0000 0.0000 0.5000; neighbours 12 O at 2.85 Å
Zr ×4 at 0.2500 0.7500 0.7500; neighbours 6 O at 2.07 Å
Nb ×4 at 0.7500 0.7500 0.7500; neighbours 6 O at 1.97 Å
Sn ×4 at 0.5000 0.0000 0.5000; neighbours 12 O at 2.85 Å
O ×24 at 0.9939 0.7500 0.7500; neighbours 1 Nb at 1.97 Å, 1 Zr at 2.07 Å, 2 Sn at 2.85 Å, 2 Na at 2.85 Å
Volume 131.5 Å³ per formula unit, formation energy -26.27 eV per formula unit
Same arrangement of atoms: NaCoLaTbO6, KPrMnWO6, KCeNdMnO6, KLaEuSbO6